## Relaxed crystal structures (computed, ±3 kJ/mol per atom)

RbSe2O6
Space group P2_1 (No. 4), 36 atoms in the conventional cell
Cell: a = 5.875 Å, b = 15.795 Å, c = 6.772 Å, β = 96.67 °
Rb ×2 at 0.2190 0.3345 0.3428
Rb ×2 at 0.7405 0.6687 0.1784
Se ×2 at 0.2707 0.9447 0.5666
Se ×2 at 0.8013 0.0554 0.9936
Se ×2 at 0.2988 0.6330 0.5826
Se ×2 at 0.7755 0.3656 0.8602
O ×2 at 0.0927 0.0135 0.6321
O ×2 at 0.6729 0.9666 0.9498
O ×2 at 0.0995 0.8953 0.3573
O ×2 at 0.6259 0.1074 0.1613
O ×2 at 0.4973 0.9777 0.4778
O ×2 at 0.0588 0.0516 0.1044
O ×2 at 0.0691 0.6915 0.5680
O ×2 at 0.5345 0.3185 0.7832
O ×2 at 0.5312 0.6821 0.5449
O ×2 at 0.9769 0.3045 0.9628
O ×2 at 0.2384 0.6244 0.1837
O ×2 at 0.6926 0.3651 0.2837
Volume 156.1 Å³ per formula unit, formation energy -773 kJ/mol

Rb2Se2O7
Space group C2/c (No. 15), 44 atoms in the conventional cell
Cell: a = 13.011 Å, b = 7.718 Å, c = 7.711 Å, β = 94.29 °
Rb ×8 at 0.8551 0.6445 0.1394
Se ×8 at 0.8955 0.1753 0.1344
O ×8 at 0.9448 0.2934 0.9892
O ×8 at 0.8419 0.2925 0.2754
O ×8 at 0.3271 0.5141 0.0621
O ×4 at 0.0000 0.0648 0.2500
Volume 193.1 Å³ per formula unit, formation energy -1399 kJ/mol

Rb2SeO4
Space group Ama2 (No. 40), 28 atoms in the conventional cell
Cell: a = 8.327 Å, b = 10.530 Å, c = 6.307 Å
Rb ×4 at 0.0000 0.5000 0.4953
Rb ×4 at 0.7500 0.3085 0.9886
Se ×4 at 0.2500 0.3492 0.0022
O ×4 at 0.2500 0.4323 0.7817
O ×4 at 0.2500 0.4478 0.2043
O ×8 at 0.4099 0.2595 0.0137
Volume 138.3 Å³ per formula unit, formation energy -1107 kJ/mol

* * *

## Relaxed crystal structures (±0.9 kcal/mol per atom)

### Rb2Sn4Se9O
Space group Pna2_1 (No. 33), 64 atoms in the conventional cell
Cell: a = 13.132 Å, b = 12.771 Å, c = 12.138 Å
Rb ×4 at 0.9714 0.9177 0.2323; neighbours 9 Se at 3.29–4.41 Å
Rb ×4 at 0.4393 0.9779 0.8692; neighbours 1 O at 2.91 Å, 7 Se at 3.50–4.08 Å
Sn ×4 at 0.8431 0.8706 0.8953; neighbours 5 Se at 2.48–3.38 Å
Sn ×4 at 0.3496 0.6490 0.5655; neighbours 5 Se at 2.48–3.58 Å
Sn ×4 at 0.7534 0.6880 0.0826; neighbours 1 O at 2.04 Å, 4 Se at 2.53–2.74 Å
Sn ×4 at 0.2303 0.8224 0.3829; neighbours 5 Se at 2.56–2.74 Å
Se ×4 at 0.7837 0.5388 0.2302; neighbours 4 Sn at 2.65–3.58 Å, 2 Rb at 4.08–4.14 Å
Se ×4 at 0.9321 0.7470 0.0343; neighbours 2 Sn at 2.53–2.59 Å, 2 Rb at 3.29–3.50 Å
Se ×4 at 0.4168 0.7891 0.4331; neighbours 2 Sn at 2.56 Å, 2 Rb at 3.61–3.66 Å
Se ×4 at 0.6128 0.5255 0.9682; neighbours 1 O at 1.82 Å, 1 Sn at 2.57 Å, 1 Rb at 3.36 Å
Se ×4 at 0.1135 0.9546 0.4854; neighbours 2 Sn at 2.55–2.60 Å, 2 Rb at 3.59–3.62 Å
Se ×4 at 0.6647 0.8140 0.9273; neighbours 2 Sn at 2.48–2.74 Å, 1 Rb at 3.69 Å
Se ×4 at 0.1654 0.6895 0.5460; neighbours 2 Sn at 2.48–2.74 Å, 1 Rb at 3.71 Å
Se ×4 at 0.6573 0.7947 0.2314; neighbours 2 Sn at 2.56–2.59 Å, 3 Rb at 3.58–4.41 Å
Se ×4 at 0.9563 0.8139 0.7355; neighbours 2 Sn at 2.54 Å, 2 Rb at 3.56–4.07 Å
O ×4 at 0.7567 0.0728 0.4671; neighbours 1 Se at 1.82 Å, 1 Sn at 2.04 Å, 1 Rb at 2.91 Å
Volume 508.9 Å³ per formula unit, formation energy -251 kcal/mol

### RbUSeO8
Space group P2_1/c (No. 14), 44 atoms in the conventional cell
Cell: a = 8.338 Å, b = 8.720 Å, c = 11.186 Å, β = 107.89 °
Rb ×4 at 0.9423 0.9531 0.2202; neighbours 9 O at 2.79–3.51 Å
U ×4 at 0.4297 0.0963 0.2091; neighbours 7 O at 1.78–2.54 Å
Se ×4 at 0.8095 0.2509 0.4561; neighbours 4 O at 1.61–1.68 Å
O ×4 at 0.5822 0.0175 0.1454; neighbours 1 U at 1.78 Å, 1 Rb at 2.91 Å
O ×4 at 0.2706 0.1734 0.2673; neighbours 1 U at 1.78 Å, 2 Rb at 3.04–3.25 Å
O ×4 at 0.4863 0.8452 0.3299; neighbours 1 O at 1.32 Å, 2 U at 2.36–2.54 Å
O ×4 at 0.2235 0.9328 0.0946; neighbours 1 Se at 1.68 Å, 1 U at 2.30 Å, 2 Rb at 3.09–3.51 Å
O ×4 at 0.6278 0.1618 0.3926; neighbours 1 Se at 1.66 Å, 1 U at 2.28 Å
O ×4 at 0.3876 0.3119 0.0695; neighbours 1 O at 1.32 Å, 1 U at 2.40 Å
O ×4 at 0.8533 0.2503 0.6064; neighbours 1 Se at 1.61 Å, 2 Rb at 2.79–2.88 Å
O ×4 at 0.9555 0.1831 0.4046; neighbours 1 Se at 1.61 Å, 2 Rb at 2.86–2.99 Å
Volume 193.5 Å³ per formula unit, formation energy -449 kcal/mol

### RbVSeO5
Space group P2_1 (No. 4), 32 atoms in the conventional cell
Cell: a = 7.556 Å, b = 7.637 Å, c = 9.313 Å, β = 93.23 °
Rb ×2 at 0.5758 0.9807 0.6448; neighbours 10 O at 2.89–3.54 Å
Rb ×2 at 0.8896 0.7631 0.1203; neighbours 9 O at 2.86–3.34 Å
V ×2 at 0.0593 0.8274 0.7491; neighbours 5 O at 1.62–2.05 Å
V ×2 at 0.5607 0.4442 0.7536; neighbours 5 O at 1.62–2.00 Å
Se ×2 at 0.8736 0.5402 0.5581; neighbours 3 O at 1.68–1.71 Å
Se ×2 at 0.6172 0.2439 0.0420; neighbours 3 O at 1.69–1.72 Å
O ×2 at 0.5958 0.8526 0.3459; neighbours 1 V at 1.62 Å, 3 Rb at 2.96–3.21 Å
O ×2 at 0.0695 0.6289 0.8196; neighbours 1 V at 1.65 Å, 2 Rb at 2.86–3.34 Å
O ×2 at 0.5169 0.6837 0.8275; neighbours 1 Se at 1.69 Å, 1 V at 1.99 Å, 1 Rb at 2.89 Å
O ×2 at 0.7314 0.3094 0.7698; neighbours 1 V at 1.65 Å, 2 Rb at 2.98–3.01 Å
O ×2 at 0.5276 0.8719 0.0571; neighbours 1 Se at 1.70 Å, 1 V at 2.00 Å, 1 Rb at 2.89 Å
O ×2 at 0.9002 0.9288 0.8240; neighbours 1 V at 1.62 Å, 3 Rb at 2.91–3.04 Å
O ×2 at 0.2684 0.9073 0.8668; neighbours 1 Se at 1.72 Å, 1 V at 1.97 Å, 2 Rb at 2.97–3.24 Å
O ×2 at 0.9615 0.7472 0.5618; neighbours 1 Se at 1.71 Å, 1 V at 1.95 Å, 1 Rb at 3.54 Å
O ×2 at 0.6645 0.5894 0.6056; neighbours 1 Se at 1.71 Å, 1 V at 1.97 Å, 2 Rb at 2.99–3.09 Å
O ×2 at 0.1671 0.0122 0.6200; neighbours 1 Se at 1.68 Å, 1 V at 2.05 Å, 2 Rb at 3.09–3.13 Å
Volume 134.1 Å³ per formula unit, formation energy -347 kcal/mol

### Rb2W3SeO12
Space group P6_3 (No. 173), 36 atoms in the conventional cell
Cell: a = 7.224 Å, c = 12.001 Å
Rb ×2 at 0.3333 0.6667 0.0493; neighbours 12 O at 2.96–3.69 Å
Rb ×2 at 0.3333 0.6667 0.4263; neighbours 15 O at 2.88–3.68 Å
W ×6 at 0.8037 0.1434 0.2630; neighbours 6 O at 1.72–2.16 Å
Se ×2 at 0.0000 0.0000 0.4958; neighbours 3 O at 1.70 Å
O ×6 at 0.8728 0.1194 0.4356; neighbours 1 Se at 1.70 Å, 1 W at 2.16 Å, 3 Rb at 2.96–3.68 Å
O ×6 at 0.5373 0.0870 0.3108; neighbours 2 W at 1.85–2.03 Å, 2 Rb at 2.97–3.25 Å
O ×6 at 0.7877 0.1944 0.1240; neighbours 1 W at 1.72 Å, 2 Rb at 2.88–3.69 Å
O ×6 at 0.1198 0.2518 0.2508; neighbours 2 W at 1.83–2.02 Å, 2 Rb at 3.34–3.55 Å
Volume 271.2 Å³ per formula unit, formation energy -871 kcal/mol

### RbYSe2O6
Space group Pnma (No. 62), 40 atoms in the conventional cell
Cell: a = 13.608 Å, b = 5.744 Å, c = 8.727 Å
Rb ×4 at 0.6278 0.7500 0.9948; neighbours 8 O at 2.90–3.06 Å
Y ×4 at 0.9014 0.7500 0.8087; neighbours 6 O at 2.22–2.27 Å
Se ×4 at 0.7979 0.2500 0.0172; neighbours 3 O at 1.69 Å
Se ×4 at 0.5646 0.2500 0.7142; neighbours 3 O at 1.68–1.69 Å
O ×8 at 0.7958 0.4790 0.8962; neighbours 1 Se at 1.69 Å, 1 Y at 2.25 Å, 1 Rb at 2.90 Å
O ×4 at 0.6803 0.2500 0.0817; neighbours 1 Se at 1.70 Å, 1 Y at 2.27 Å, 2 Rb at 3.06 Å
O ×8 at 0.5036 0.4788 0.7909; neighbours 1 Se at 1.69 Å, 1 Y at 2.26 Å, 2 Rb at 2.90 Å
O ×4 at 0.5223 0.2500 0.5338; neighbours 1 Se at 1.68 Å, 1 Y at 2.22 Å
Volume 170.6 Å³ per formula unit, formation energy -472 kcal/mol

### Rb6Si10O23
Space group Amm2 (No. 38), 78 atoms in the conventional cell
Cell: a = 8.005 Å, b = 16.205 Å, c = 9.282 Å
Rb ×4 at 0.0000 0.3813 0.6083; neighbours 8 O at 2.94–3.61 Å
Rb ×4 at 0.5000 0.3786 0.6218; neighbours 10 O at 2.99–3.57 Å
Rb ×2 at 0.0000 0.5000 0.2497; neighbours 8 O at 3.04–3.20 Å
Rb ×2 at 0.5000 0.5000 0.2590; neighbours 11 O at 3.00–3.48 Å
Si ×8 at 0.8121 0.1735 0.4821; neighbours 4 O at 1.60–1.62 Å
Si ×8 at 0.6906 0.1956 0.7831; neighbours 4 O at 1.56–1.65 Å
Si ×4 at 0.3000 0.0000 0.4023; neighbours 4 O at 1.56–1.65 Å
O ×8 at 0.6886 0.2856 0.8661; neighbours 2 Si at 1.61–1.65 Å, 1 Rb at 3.11 Å
O ×8 at 0.8012 0.2167 0.6378; neighbours 2 Si at 1.61–1.65 Å, 2 Rb at 3.12–3.57 Å
O ×8 at 0.7495 0.1207 0.8764; neighbours 1 Si at 1.56 Å, 4 Rb at 2.94–3.04 Å
O ×8 at 0.7721 0.0770 0.5000; neighbours 2 Si at 1.60–1.65 Å, 2 Rb at 3.20–3.48 Å
O ×2 at 0.5000 0.5000 0.9344; neighbours 2 Si at 1.63 Å, 3 Rb at 3.01–3.51 Å
O ×4 at 0.5000 0.3133 0.2203; neighbours 2 Si at 1.64 Å, 2 Rb at 3.05–3.24 Å
O ×4 at 0.0000 0.3137 0.9211; neighbours 2 Si at 1.62 Å, 2 Rb at 3.10–3.61 Å
O ×4 at 0.7472 0.0000 0.2388; neighbours 1 Si at 1.56 Å, 4 Rb at 2.99–3.04 Å
Volume 602.1 Å³ per formula unit, formation energy -2672 kcal/mol

### Rb4SiO4
Space group P-1 (No. 2), 18 atoms in the conventional cell
Cell: a = 6.679 Å, b = 6.760 Å, c = 9.206 Å, α = 82.88 °, β = 74.11 °, γ = 61.74 °
Rb ×2 at 0.2546 0.7133 0.9549; neighbours 5 O at 2.67–3.21 Å
Rb ×2 at 0.5001 0.7302 0.5569; neighbours 5 O at 2.71–3.13 Å
Rb ×2 at 0.6462 0.7965 0.1362; neighbours 6 O at 2.77–3.45 Å
Rb ×2 at 0.0703 0.7585 0.3630; neighbours 6 O at 2.70–3.35 Å
Si ×2 at 0.8650 0.7692 0.7479; neighbours 4 O at 1.65 Å
O ×2 at 0.8521 0.9380 0.8694; neighbours 1 Si at 1.65 Å, 5 Rb at 2.67–2.95 Å
O ×2 at 0.7337 0.9340 0.6190; neighbours 1 Si at 1.65 Å, 5 Rb at 2.70–2.97 Å
O ×2 at 0.7169 0.6320 0.8347; neighbours 1 Si at 1.65 Å, 6 Rb at 2.78–3.45 Å
O ×2 at 0.8596 0.4084 0.3293; neighbours 1 Si at 1.65 Å, 6 Rb at 2.87–3.35 Å
Volume 176.0 Å³ per formula unit, formation energy -467 kcal/mol

### Rb6Si2O7
Space group P2_1/c (No. 14), 30 atoms in the conventional cell
Cell: a = 6.693 Å, b = 9.147 Å, c = 11.236 Å, β = 125.44 °
Rb ×4 at 0.5189 0.3526 0.4085; neighbours 7 O at 2.86–3.46 Å
Rb ×4 at 0.7067 0.9743 0.4541; neighbours 6 O at 2.77–3.42 Å
Rb ×4 at 0.8915 0.2775 0.2766; neighbours 7 O at 2.83–3.49 Å
Si ×4 at 0.8330 0.6320 0.3764; neighbours 4 O at 1.62–1.68 Å
O ×4 at 0.9952 0.2775 0.0655; neighbours 1 Si at 1.63 Å, 6 Rb at 2.77–3.46 Å
O ×2 at 0.0000 0.0000 0.0000; neighbours 2 Si at 1.68 Å, 4 Rb at 2.98–3.07 Å
O ×4 at 0.7698 0.9219 0.7202; neighbours 1 Si at 1.62 Å, 5 Rb at 2.77–2.98 Å
O ×4 at 0.5868 0.6561 0.3715; neighbours 1 Si at 1.63 Å, 7 Rb at 2.84–3.49 Å
Volume 280.2 Å³ per formula unit, formation energy -841 kcal/mol